## Crystal structures (calculated, ±5 kJ/mol per atom)

### BaCaCoF7
Space group P2_1/c (No. 14), 40 atoms in the conventional cell
Cell: a = 5.537 Å, b = 10.823 Å, c = 9.304 Å, β = 92.40 °
Ba ×4 at 0.2243 0.3433 0.9747; neighbours 11 F at 2.57–3.26 Å
Ca ×4 at 0.7776 0.4280 0.6332; neighbours 8 F at 2.21–2.92 Å
Co ×4 at 0.3052 0.6562 0.7068; neighbours 6 F at 1.82–1.98 Å
F ×4 at 0.4106 0.3908 0.4032; neighbours 1 Co at 1.98 Å, 2 Ca at 2.24–2.92 Å, 1 Ba at 2.82 Å
F ×4 at 0.1459 0.9834 0.1116; neighbours 1 Co at 1.94 Å, 2 Ca at 2.27–2.41 Å
F ×4 at 0.0238 0.7407 0.7758; neighbours 1 Co at 1.94 Å, 1 Ca at 2.44 Å, 2 Ba at 2.88 Å
F ×4 at 0.6029 0.4408 0.1407; neighbours 1 Co at 1.82 Å, 2 Ba at 2.76 Å
F ×4 at 0.2251 0.7621 0.0318; neighbours 1 Co at 1.89 Å, 1 Ca at 2.36 Å, 2 Ba at 2.74–3.26 Å
F ×4 at 0.5013 0.7947 0.7777; neighbours 1 Co at 1.95 Å, 1 Ca at 2.29 Å, 2 Ba at 2.90–3.09 Å
F ×4 at 0.1140 0.9789 0.6436; neighbours 1 Ca at 2.21 Å, 2 Ba at 2.57–2.59 Å
Volume 139.3 Å³ per formula unit, formation energy -3247 kJ/mol

### BaCaCo2N4
Space group Pna2_1 (No. 33), 32 atoms in the conventional cell
Cell: a = 8.077 Å, b = 8.782 Å, c = 7.990 Å
Ba ×4 at 0.5326 0.1750 0.2647; neighbours 7 N at 2.67–3.16 Å
Ca ×4 at 0.8420 0.1150 0.7723; neighbours 5 N at 2.39–2.66 Å
Co ×4 at 0.7079 0.4156 0.6063; neighbours 2 N at 1.63–1.68 Å, 1 Co at 2.44 Å
Co ×4 at 0.1912 0.0863 0.9114; neighbours 3 N at 1.62–1.86 Å, 1 Co at 2.44 Å
N ×4 at 0.3915 0.4659 0.2383; neighbours 2 Co at 1.68–1.86 Å, 1 Ca at 2.53 Å, 2 Ba at 2.81–3.16 Å
N ×4 at 0.9057 0.7531 0.4299; neighbours 1 Co at 1.62 Å, 2 Ca at 2.66 Å, 1 Ba at 2.81 Å
N ×4 at 0.2584 0.6152 0.9078; neighbours 1 Co at 1.63 Å, 1 Ca at 2.39 Å, 2 Ba at 2.67–2.75 Å
N ×4 at 0.6834 0.0026 0.5365; neighbours 1 Co at 1.62 Å, 1 Ca at 2.48 Å, 2 Ba at 2.91–2.97 Å
Volume 141.7 Å³ per formula unit, formation energy 69 kJ/mol